# Relaxed crystal structures (calculated, from a machine-learned potential, ±0.07 eV per atom)

### SbAsO5
Space group P2_12_12_1 (No. 19), 28 atoms in the conventional cell
Cell: a = 4.886 Å, b = 8.683 Å, c = 9.148 Å
Sb ×4 at 0.8844 0.1528 0.6033
As ×4 at 0.8949 0.5274 0.2114
O ×4 at 0.0514 0.0005 0.4690
O ×4 at 0.2249 0.2044 0.2491
O ×4 at 0.9228 0.8262 0.9740
O ×4 at 0.1824 0.1159 0.7447
O ×4 at 0.6921 0.9802 0.6969
Volume 97.0 Å³ per formula unit, formation energy -10.49 eV per formula unit

### Ti17N6O24
Space group Pmmn (No. 59), 94 atoms in the conventional cell, origin choice 2
Cell: a = 9.884 Å, b = 11.369 Å, c = 9.531 Å
Ti ×4 at 0.9303 0.7500 0.6168
Ti ×4 at 0.4406 0.7500 0.8873
Ti ×2 at 0.2500 0.7500 0.5490
Ti ×8 at 0.4276 0.9167 0.3889
Ti ×8 at 0.9246 0.9119 0.1076
Ti ×4 at 0.7500 0.9147 0.4457
Ti ×4 at 0.2500 0.9143 0.0518
N ×2 at 0.7500 0.7500 0.5153
N ×2 at 0.2500 0.7500 0.9781
N ×4 at 0.2500 0.9199 0.4815
N ×4 at 0.7500 0.9302 0.0291
O ×4 at 0.0673 0.7500 0.4306
O ×4 at 0.8881 0.7500 0.7946
O ×4 at 0.3798 0.7500 0.7004
O ×4 at 0.5503 0.7500 0.0741
O ×8 at 0.6181 0.9168 0.2985
O ×8 at 0.0619 0.9154 0.9397
O ×8 at 0.9376 0.9155 0.5616
O ×8 at 0.3809 0.9209 0.2023
Volume 535.5 Å³ per formula unit, formation energy -133.39 eV per formula unit

### ThNiSi
Space group I4_1md (No. 109), 12 atoms in the conventional cell
Cell: a = 4.065 Å, c = 13.961 Å
Th ×4 at 0.5000 0.5000 0.2511
Si ×4 at 0.0000 0.0000 0.3318
Ni ×4 at 0.0000 0.0000 0.1631
Volume 57.7 Å³ per formula unit, formation energy -2.58 eV per formula unit

### K2IrCBr5O
Space group Pnma (No. 62), 40 atoms in the conventional cell
Cell: a = 13.967 Å, b = 10.741 Å, c = 7.121 Å
K ×8 at 0.6438 0.5007 0.8439
Ir ×4 at 0.1176 0.2500 0.1882
C ×4 at 0.9402 0.2500 0.8867
Br ×8 at 0.3857 0.9807 0.6850
Br ×4 at 0.7259 0.2500 0.5867
Br ×4 at 0.4965 0.7500 0.9575
Br ×4 at 0.7477 0.7500 0.6006
O ×4 at 0.0001 0.7500 0.0046
Volume 267.1 Å³ per formula unit, formation energy -9.88 eV per formula unit


# Relaxed crystal structures (±0.05 eV per atom)

CrGaN2
Space group Pna2_1 (No. 33), 16 atoms in the conventional cell
Cell: a = 5.523 Å, b = 6.545 Å, c = 5.068 Å
Cr ×4 at 0.5771 0.3742 0.9957; neighbours 4 N at 1.95–1.98 Å
Ga ×4 at 0.5815 0.8746 0.0025; neighbours 4 N at 1.94–1.96 Å
N ×4 at 0.5829 0.8792 0.3888; neighbours 2 Ga at 1.94–1.96 Å, 2 Cr at 1.95 Å
N ×4 at 0.5847 0.3706 0.3829; neighbours 2 Ga at 1.94 Å, 2 Cr at 1.96–1.98 Å
Volume 45.8 Å³ per formula unit, formation energy -1.24 eV per formula unit

---

Ca2H2B5ClO10
Space group Cc (No. 9), 80 atoms in the conventional cell
Cell: a = 6.281 Å, b = 11.281 Å, c = 11.388 Å, β = 90.06 °
Ca ×4 at 0.0053 0.2498 0.4981; neighbours 7 O at 2.37–3.05 Å, 1 Cl at 2.82 Å
Ca ×4 at 0.8453 0.4740 0.2233; neighbours 6 O at 2.37–2.83 Å, 2 Cl at 2.87–2.89 Å
B ×4 at 0.6516 0.1999 0.2365; neighbours 4 O at 1.43–1.49 Å
B ×4 at 0.8881 0.0332 0.2282; neighbours 3 O at 1.36 Å
B ×4 at 0.3271 0.3117 0.2743; neighbours 4 O at 1.43–1.51 Å
B ×4 at 0.0149 0.2345 0.1632; neighbours 4 O at 1.46–1.49 Å
B ×4 at 0.5473 0.2563 0.4384; neighbours 3 O at 1.35–1.38 Å
H ×4 at 0.7517 0.0365 0.4843; neighbours 1 O at 0.97 Å
H ×4 at 0.4707 0.4815 0.4587; neighbours 1 O at 0.96 Å
Cl ×4 at 0.8993 0.4913 0.4732; neighbours 3 Ca at 2.82–2.89 Å
O ×4 at 0.6817 0.0695 0.2273; neighbours 2 B at 1.36–1.49 Å, 1 Ca at 2.37 Å
O ×4 at 0.7877 0.2618 0.1523; neighbours 2 B at 1.46 Å, 2 Ca at 2.50–2.55 Å
O ×4 at 0.7050 0.2378 0.3566; neighbours 2 B at 1.38–1.47 Å, 1 Ca at 2.48 Å
O ×4 at 0.4330 0.2192 0.2075; neighbours 2 B at 1.43–1.45 Å, 2 Ca at 2.45–2.83 Å
O ×4 at 0.0494 0.1117 0.2067; neighbours 2 B at 1.37–1.49 Å, 1 Ca at 2.43 Å
O ×4 at 0.1208 0.2474 0.0497; neighbours 2 B at 1.35–1.46 Å, 1 Ca at 2.49 Å
O ×4 at 0.1057 0.3206 0.2453; neighbours 2 B at 1.43–1.46 Å, 2 Ca at 2.39–3.05 Å
O ×4 at 0.4534 0.4224 0.2573; neighbours 2 B at 1.36–1.49 Å, 1 Ca at 2.56 Å
O ×4 at 0.3444 0.2841 0.4040; neighbours 2 B at 1.37–1.51 Å, 1 Ca at 2.42 Å
O ×4 at 0.9033 0.0479 0.4965; neighbours 2 H at 0.96 Å, 1 Ca at 2.37 Å
Volume 201.7 Å³ per formula unit, formation energy -53.91 eV per formula unit

---

K2Sn2O3
Space group I2_13 (No. 199), 28 atoms in the conventional cell
Cell: a = 8.278 Å
K ×8 at 0.9911 0.4911 0.0089; neighbours 6 O at 2.82–2.94 Å
Sn ×8 at 0.7538 0.7462 0.2538; neighbours 3 O at 2.05 Å
O ×12 at 0.0000 0.7500 0.2301; neighbours 2 Sn at 2.05 Å, 4 K at 2.82–2.94 Å
Volume 141.8 Å³ per formula unit, formation energy -11.57 eV per formula unit